Crystal structures (computed, from a machine-learned potential, ±0.03 eV per atom)

### MgCu3V4O14
Space group P1 (No. 1), 22 atoms in the conventional cell
Cell: a = 5.536 Å, b = 5.591 Å, c = 10.117 Å, α = 104.24 °, β = 103.75 °, γ = 92.68 °
Mg ×1; neighbours 5 O at 2.00–2.04 Å
V ×1; neighbours 4 O at 1.64–1.76 Å
V ×1; neighbours 4 O at 1.66–1.79 Å
V ×1; neighbours 4 O at 1.65–1.79 Å
V ×1; neighbours 4 O at 1.66–1.78 Å
Cu ×1; neighbours 5 O at 1.91–2.29 Å
Cu ×1; neighbours 5 O at 1.92–2.25 Å
Cu ×1; neighbours 5 O at 1.93–2.25 Å
O ×1; neighbours 1 V at 1.69 Å, 2 Cu at 1.94–2.29 Å
O ×1; neighbours 1 V at 1.72 Å, 1 Cu at 1.98 Å, 1 Mg at 2.00 Å
O ×1; neighbours 1 V at 1.69 Å, 2 Cu at 1.95–2.25 Å
O ×1; neighbours 1 V at 1.67 Å, 1 Mg at 2.02 Å, 1 Cu at 2.25 Å
O ×1; neighbours 1 V at 1.74 Å, 2 Cu at 1.96 Å
O ×1; neighbours 1 V at 1.73 Å, 1 Cu at 1.94 Å, 1 Mg at 2.04 Å
O ×1; neighbours 1 V at 1.75 Å, 2 Cu at 1.93 Å
O ×1; neighbours 1 V at 1.74 Å, 1 Cu at 1.95 Å, 1 Mg at 2.00 Å
O ×1; neighbours 2 V at 1.76–1.79 Å
O ×1; neighbours 2 V at 1.78 Å
O ×1; neighbours 1 V at 1.66 Å, 1 Cu at 1.91 Å
O ×1; neighbours 1 V at 1.64 Å, 1 Mg at 2.00 Å
O ×1; neighbours 1 V at 1.66 Å, 1 Cu at 1.93 Å
O ×1; neighbours 1 V at 1.65 Å, 1 Cu at 1.92 Å
Volume 293.0 Å³ per formula unit, formation energy −44.43 eV per formula unit

### MgCu3V2O8
Space group P-1 (No. 2), 14 atoms in the conventional cell
Cell: a = 4.859 Å, b = 6.167 Å, c = 6.873 Å, α = 109.82 °, β = 94.38 °, γ = 97.91 °
Mg ×1; neighbours 6 O at 2.05–2.15 Å
V ×2; neighbours 4 O at 1.71–1.74 Å
Cu ×2; neighbours 3 O at 1.83–2.38 Å
Cu ×1; neighbours 4 O at 1.97 Å
O ×2; neighbours 1 V at 1.74 Å, 1 Cu at 1.85 Å, 1 Mg at 2.05 Å
O ×2; neighbours 1 V at 1.74 Å, 1 Cu at 1.97 Å, 1 Mg at 2.15 Å
O ×2; neighbours 1 V at 1.71 Å, 2 Cu at 1.98–2.38 Å
O ×2; neighbours 1 V at 1.71 Å, 1 Cu at 1.83 Å, 1 Mg at 2.10 Å
Volume 190.2 Å³ per formula unit, formation energy −25.45 eV per formula unit

---

Crystal structures (±0.03 eV/atom)

### Mg2CuV2O8
Space group P2_1/c (No. 14), 26 atoms in the conventional cell
Cell: a = 6.379 Å, b = 8.122 Å, c = 6.152 Å, β = 116.26 °
Mg ×4 at 0.2689 0.2495 0.8814; neighbours 6 O at 2.02–2.18 Å
V ×4 at 0.7570 0.3748 0.8638; neighbours 4 O at 1.66–1.82 Å
Cu ×2 at 0.0000 0.5000 0.5000; neighbours 6 O at 1.94–2.37 Å
O ×4 at 0.9913 0.7616 0.9960; neighbours 1 V at 1.82 Å, 1 Cu at 1.94 Å, 2 Mg at 2.11–2.18 Å
O ×4 at 0.5008 0.7691 0.7605; neighbours 1 V at 1.71 Å, 2 Mg at 2.02–2.04 Å
O ×4 at 0.2486 0.5036 0.9222; neighbours 1 V at 1.66 Å, 1 Mg at 2.09 Å, 1 Cu at 2.37 Å
O ×4 at 0.2255 0.9970 0.8550; neighbours 1 V at 1.72 Å, 1 Cu at 2.00 Å, 1 Mg at 2.07 Å
Volume 142.9 Å³ per formula unit, formation energy -2.422 eV/atom

### Mg2Cu4V6O21
Space group P1 (No. 1), 66 atoms in the conventional cell
Cell: a = 5.544 Å, b = 5.581 Å, c = 28.574 Å, α = 94.28 °, β = 93.99 °, γ = 93.02 °
Mg: neighbours 5 O at 1.98–2.06 Å
V: neighbours 4 O at 1.64–1.79 Å
Cu: neighbours 5 O at 1.91–2.29 Å
O: neighbours 1 to 2 V at 1.64–1.79 Å, 0 to 1 Mg at 1.98–2.06 Å, 0 to 2 Cu at 1.91–2.29 Å
Volume 439.0 Å³ per formula unit, formation energy -2.093 eV/atom

### MgCu2V2O6
Space group P1 (No. 1), 11 atoms in the conventional cell
Cell: a = 5.098 Å, b = 5.171 Å, c = 5.601 Å, α = 63.58 °, β = 65.29 °, γ = 61.66 °
Mg ×1 at 0.7054 0.7235 0.8574; neighbours 6 O at 1.98–2.29 Å
V ×1 at 0.5037 0.5432 0.4348; neighbours 6 O at 1.85–2.17 Å, 1 V at 2.70 Å
V ×1 at 0.3224 0.3199 0.9907; neighbours 6 O at 1.76–2.15 Å, 1 V at 2.70 Å
Cu ×1 at 0.9612 0.9192 0.1951; neighbours 3 O at 1.97–2.03 Å
Cu ×1 at 0.0936 0.1202 0.6553; neighbours 3 O at 1.95–1.96 Å
O ×1 at 0.3561 0.5519 0.1746; neighbours 2 V at 1.88–1.99 Å, 1 Cu at 2.01 Å, 1 Mg at 2.14 Å
O ×1 at 0.9471 0.3239 0.1836; neighbours 2 V at 1.76–2.17 Å, 1 Cu at 2.03 Å, 1 Mg at 2.29 Å
O ×1 at 0.5830 0.9239 0.1737; neighbours 2 V at 1.92–1.97 Å, 1 Cu at 1.97 Å, 1 Mg at 2.17 Å
O ×1 at 0.6993 0.4615 0.6879; neighbours 2 V at 1.85–2.15 Å, 1 Cu at 1.95 Å, 1 Mg at 1.99 Å
O ×1 at 0.4396 0.1516 0.6987; neighbours 2 V at 1.94–1.99 Å, 1 Cu at 1.96 Å, 1 Mg at 1.98 Å
O ×1 at 0.1386 0.7112 0.6863; neighbours 2 V at 1.89–2.08 Å, 1 Cu at 1.95 Å, 1 Mg at 1.99 Å
Volume 112.3 Å³ per formula unit, formation energy -2.009 eV/atom